# Crystal structures of Fe3PtN (computed, ±0.8 kcal/mol)

a) Pm-3m, 56.8 Å³ per formula unit, relative energy 0.0 kcal/mol
   Fe: 2 N at 1.92 Å, 4 Pt at 2.72 Å, 8 Fe at 2.72 Å
   Pt: 12 Fe at 2.72 Å
   N: 6 Fe at 1.92 Å

b) Immm, 59.1 Å³ per formula unit, relative energy 36.5 kcal/mol
   Fe: 1 N at 1.92 Å
   Fe: 2 N at 1.89 Å
   Pt: 2 N at 2.05 Å
   N: 4 Fe at 1.89–1.92 Å, 2 Pt at 2.05 Å